# Crystal structures (computed, ±5 kJ/mol per atom)

Li3Fe8B8O24
Space group P1 (No. 1), 43 atoms in the conventional cell
Cell: a = 5.147 Å, b = 8.850 Å, c = 9.942 Å, α = 90.44 °, β = 90.03 °, γ = 90.13 °
Li ×1; neighbours 5 O at 1.95–2.26 Å
Li ×1; neighbours 4 O at 1.85–2.06 Å
Li ×1; neighbours 4 O at 1.93–2.02 Å
Fe ×1; neighbours 5 O at 1.89–2.17 Å
Fe ×1; neighbours 5 O at 1.90–2.19 Å
Fe ×1; neighbours 5 O at 1.89–2.02 Å
Fe ×1; neighbours 5 O at 1.88–2.06 Å
Fe ×1; neighbours 5 O at 1.87–2.03 Å
Fe ×1; neighbours 5 O at 1.91–2.01 Å
Fe ×1; neighbours 5 O at 1.83–2.07 Å
Fe ×1; neighbours 5 O at 1.89–2.34 Å
B ×1; neighbours 3 O at 1.35–1.40 Å
B ×1; neighbours 3 O at 1.36–1.39 Å
B ×1; neighbours 3 O at 1.34–1.40 Å
B ×1; neighbours 3 O at 1.35–1.39 Å
B ×1; neighbours 3 O at 1.34–1.39 Å
B ×1; neighbours 3 O at 1.34–1.40 Å
B ×1; neighbours 3 O at 1.35–1.39 Å
B ×1; neighbours 3 O at 1.35–1.39 Å
O ×1; neighbours 1 B at 1.37 Å, 2 Fe at 1.92–2.16 Å
O ×1; neighbours 1 B at 1.35 Å, 1 Fe at 1.89 Å, 1 Li at 1.95 Å
O ×1; neighbours 1 B at 1.39 Å, 2 Fe at 1.93–2.17 Å
O ×1; neighbours 1 B at 1.38 Å, 2 Fe at 1.90–2.09 Å
O ×1; neighbours 1 B at 1.34 Å, 1 Fe at 1.83 Å
O ×1; neighbours 1 B at 1.38 Å, 2 Fe at 1.96–2.19 Å, 1 Li at 2.02 Å
O ×1; neighbours 1 B at 1.35 Å, 1 Fe at 1.87 Å, 1 Li at 2.26 Å
O ×1; neighbours 1 B at 1.39 Å, 2 Fe at 1.96–2.02 Å
O ×1; neighbours 1 B at 1.40 Å, 2 Fe at 2.03–2.06 Å, 1 Li at 2.06 Å
O ×1; neighbours 1 B at 1.39 Å, 1 Li at 2.02 Å, 2 Fe at 2.06–2.09 Å
O ×1; neighbours 1 B at 1.34 Å, 1 Fe at 1.90 Å, 1 Li at 2.17 Å
O ×1; neighbours 1 B at 1.38 Å, 2 Fe at 1.97–2.00 Å
O ×1; neighbours 1 B at 1.40 Å, 2 Fe at 1.96–2.01 Å
O ×1; neighbours 1 B at 1.35 Å, 1 Fe at 1.89 Å, 1 Li at 1.93 Å
O ×1; neighbours 1 B at 1.39 Å, 2 Fe at 2.02–2.08 Å, 1 Li at 2.04 Å
O ×1; neighbours 1 B at 1.39 Å, 2 Fe at 1.93–2.03 Å
O ×1; neighbours 1 B at 1.35 Å, 1 Fe at 1.88 Å, 1 Li at 1.96 Å
O ×1; neighbours 1 B at 1.39 Å, 2 Fe at 1.99 Å
O ×1; neighbours 1 B at 1.39 Å, 1 Li at 1.99 Å, 2 Fe at 2.03–2.14 Å
O ×1; neighbours 1 B at 1.34 Å, 1 Li at 1.85 Å, 1 Fe at 1.89 Å
O ×1; neighbours 1 B at 1.39 Å, 2 Fe at 1.93–2.06 Å
O ×1; neighbours 1 B at 1.40 Å, 2 Fe at 1.97–2.07 Å
O ×1; neighbours 1 B at 1.36 Å, 1 Fe at 1.91 Å, 1 Li at 1.93 Å
O ×1; neighbours 1 B at 1.39 Å, 2 Fe at 1.97–2.34 Å, 1 Li at 1.99 Å
Volume 452.8 Å³ per formula unit, formation energy -8978 kJ/mol

BaSb3
Space group C2/m (No. 12), 16 atoms in the conventional cell
Cell: a = 10.767 Å, b = 8.520 Å, c = 6.402 Å, β = 112.85 °
Ba ×4; neighbours 10 Sb at 3.47–4.02 Å, 4 Ba at 4.24–4.92 Å
Sb ×8; neighbours 2 Sb at 2.84 Å, 4 Ba at 3.47–3.75 Å
Sb ×4; neighbours 3 Sb at 2.83–2.84 Å, 2 Ba at 3.55–4.02 Å
Volume 135.3 Å³ per formula unit, formation energy -259 kJ/mol

---

# Crystal structure (±3 kJ/mol per atom)

### MgCoSn2V3P6O24
Space group P1 (No. 1), 37 atoms in the conventional cell
Cell: a = 8.381 Å, b = 8.413 Å, c = 8.962 Å, α = 62.83 °, β = 89.31 °, γ = 61.53 °
Mg ×1; neighbours 5 O at 1.94–2.09 Å
V ×1; neighbours 6 O at 1.80–1.96 Å
V ×1; neighbours 6 O at 1.88–2.17 Å
V ×1; neighbours 6 O at 1.89–2.11 Å
Co ×1; neighbours 5 O at 1.91–2.13 Å
Sn ×1; neighbours 3 O at 2.18–2.25 Å
Sn ×1; neighbours 5 O at 2.21–2.86 Å
P ×1; neighbours 4 O at 1.51–1.56 Å
P ×1; neighbours 4 O at 1.52–1.55 Å
P ×1; neighbours 4 O at 1.51–1.56 Å
P ×1; neighbours 4 O at 1.50–1.57 Å
P ×1; neighbours 4 O at 1.50–1.56 Å
P ×1; neighbours 4 O at 1.50–1.56 Å
O ×1; neighbours 1 P at 1.53 Å, 1 V at 1.89 Å
O ×1; neighbours 1 P at 1.51 Å, 1 V at 1.91 Å
O ×1; neighbours 1 P at 1.51 Å, 1 V at 1.97 Å
O ×1; neighbours 1 P at 1.56 Å, 1 Mg at 1.98 Å, 1 V at 2.17 Å
O ×1; neighbours 1 P at 1.56 Å, 1 Mg at 2.07 Å, 1 Co at 2.07 Å
O ×1; neighbours 1 P at 1.52 Å, 1 V at 1.96 Å, 1 Sn at 2.85 Å
O ×1; neighbours 1 P at 1.52 Å, 1 V at 1.88 Å
O ×1; neighbours 1 P at 1.53 Å, 1 V at 1.93 Å
O ×1; neighbours 1 P at 1.50 Å, 1 V at 2.02 Å
O ×1; neighbours 1 P at 1.56 Å, 1 V at 1.80 Å
O ×1; neighbours 1 P at 1.57 Å, 1 Co at 2.05 Å, 1 Sn at 2.18 Å
O ×1; neighbours 1 P at 1.51 Å, 1 V at 1.94 Å
O ×1; neighbours 1 P at 1.55 Å, 1 Mg at 1.94 Å, 1 Co at 2.12 Å
O ×1; neighbours 1 P at 1.51 Å, 1 V at 1.92 Å
O ×1; neighbours 1 P at 1.55 Å, 1 V at 2.11 Å, 1 Sn at 2.23 Å
O ×1; neighbours 1 P at 1.53 Å, 1 Co at 1.91 Å, 1 Sn at 2.86 Å
O ×1; neighbours 1 P at 1.56 Å, 1 V at 2.03 Å, 1 Sn at 2.21 Å
O ×1; neighbours 1 P at 1.55 Å, 1 Co at 2.13 Å, 1 Sn at 2.19 Å
O ×1; neighbours 1 P at 1.53 Å, 1 V at 2.04 Å, 1 Sn at 2.36 Å
O ×1; neighbours 1 P at 1.55 Å, 1 Mg at 2.00 Å, 1 V at 2.11 Å
O ×1; neighbours 1 P at 1.56 Å, 1 Mg at 2.09 Å, 1 Sn at 2.25 Å
O ×1; neighbours 1 P at 1.50 Å, 1 V at 1.92 Å
O ×1; neighbours 1 P at 1.51 Å, 1 V at 1.92 Å
O ×1; neighbours 1 P at 1.50 Å, 1 V at 1.95 Å
Volume 476.8 Å³ per formula unit, formation energy −8544 kJ/mol